Average voltages against Li, lowest structures at 0 K (calculated, ±0.18 V)

{"composition without Li": "V6O13", "step": "V6O13 to LiV6O13", "Li per unit of it": "0 to 1", "voltage against Li metal (V)": "2.76"}
{"composition without Li": "V6O13", "step": "LiV6O13 to Li2V6O13", "Li per unit of it": "1 to 2", "voltage against Li metal (V)": "2.69"}
{"composition without Li": "V7O12", "step": "Li4V7O12 to Li5V7O12", "Li per unit of it": "4 to 5", "voltage against Li metal (V)": "2.17"}